Crystal structures (computed, machine-learned potential, ±1.2 kcal/mol per atom)

Cr9FeB6
Space group I4/m (No. 87), 32 atoms in the conventional cell
Cell: a = 5.407 Å, c = 10.102 Å
Cr ×16 at 0.6718 0.1715 0.3529; neighbours 5 B at 2.17–2.27 Å, 10 Cr at 2.40–2.97 Å, 1 Fe at 2.49 Å
Cr ×2 at 0.0000 0.0000 0.5000; neighbours 6 B at 2.18–2.49 Å, 8 Cr at 2.49 Å
Fe ×2 at 0.5000 0.5000 0.5000; neighbours 6 B at 2.15–2.56 Å, 8 Cr at 2.49 Å
B ×8 at 0.8797 0.3847 0.5000; neighbours 1 B at 1.80 Å, 1 Fe at 2.15 Å, 7 Cr at 2.17–2.19 Å
B ×4 at 0.0000 0.0000 0.2534; neighbours 9 Cr at 2.24–2.49 Å, 1 Fe at 2.56 Å
Volume 147.7 Å³ per formula unit, formation energy -129 kcal/mol

Nd4Cr3Fe25B2
Space group Cmm2 (No. 35), 136 atoms in the conventional cell
Cell: a = 12.353 Å, b = 12.371 Å, c = 12.155 Å
Nd ×4 at 0.0000 0.2682 0.4999; neighbours 14 Fe at 3.03–3.25 Å, 2 Cr at 3.22 Å, 2 B at 3.26 Å, 2 Nd at 3.76 Å
Nd ×4 at 0.7691 0.0000 0.9991; neighbours 13 Fe at 3.04–3.26 Å, 3 Cr at 3.07–3.20 Å, 2 B at 3.25 Å, 2 Nd at 3.76 Å
Nd ×4 at 0.1423 0.0000 0.5021; neighbours 1 B at 2.87 Å, 15 Fe at 3.05–3.37 Å, 1 Cr at 3.14 Å, 3 Nd at 3.51–3.76 Å
Nd ×4 at 0.0000 0.6423 0.9999; neighbours 1 B at 2.86 Å, 16 Fe at 3.05–3.36 Å, 3 Nd at 3.52–3.76 Å
Cr ×4 at 0.1816 0.0000 0.2469; neighbours 11 Fe at 2.63–2.77 Å, 1 Cr at 2.74 Å, 2 Nd at 3.07–3.14 Å
Cr ×2 at 0.0000 0.0000 0.1177; neighbours 2 B at 2.11 Å, 6 Fe at 2.48–2.51 Å, 3 Cr at 2.74–2.90 Å, 2 Nd at 3.20 Å
Cr ×2 at 0.5000 0.0000 0.6205; neighbours 2 B at 2.14 Å, 8 Fe at 2.47–2.72 Å, 1 Cr at 2.92 Å, 2 Nd at 3.22 Å
Cr ×2 at 0.0000 0.0000 0.8794; neighbours 2 B at 2.15 Å, 8 Fe at 2.47–2.71 Å, 1 Cr at 2.90 Å, 2 Nd at 3.20 Å
Cr ×2 at 0.5000 0.0000 0.3799; neighbours 2 B at 2.13 Å, 8 Fe at 2.47–2.71 Å, 1 Cr at 2.92 Å, 2 Nd at 3.22 Å
Fe ×4 at 0.0000 0.0997 0.2950; neighbours 6 Fe at 2.37–2.76 Å, 3 Cr at 2.48–2.63 Å, 3 Nd at 3.25–3.31 Å
Fe ×4 at 0.5994 0.0000 0.7968; neighbours 8 Fe at 2.36–2.75 Å, 1 Cr at 2.47 Å, 3 Nd at 3.23–3.27 Å
Fe ×4 at 0.0000 0.9006 0.7034; neighbours 8 Fe at 2.36–2.76 Å, 1 Cr at 2.47 Å, 3 Nd at 3.24–3.25 Å
Fe ×4 at 0.4015 0.0000 0.2034; neighbours 7 Fe at 2.37–2.62 Å, 2 Cr at 2.47–2.77 Å, 3 Nd at 3.26 Å
Fe ×8 at 0.8396 0.2001 0.3243; neighbours 9 Fe at 2.37–2.61 Å, 1 Cr at 2.66 Å, 2 Nd at 3.03–3.29 Å
Fe ×8 at 0.6988 0.8391 0.8242; neighbours 10 Fe at 2.36–2.65 Å, 2 Nd at 3.04–3.26 Å
Fe ×8 at 0.1609 0.8012 0.6757; neighbours 10 Fe at 2.36–2.65 Å, 2 Nd at 3.04–3.25 Å
Fe ×8 at 0.3015 0.1611 0.1756; neighbours 9 Fe at 2.37–2.64 Å, 1 Cr at 2.63 Å, 2 Nd at 3.06–3.26 Å
Fe ×8 at 0.3274 0.8956 0.3718; neighbours 1 B at 2.10 Å, 8 Fe at 2.45–3.12 Å, 2 Cr at 2.50–2.69 Å, 2 Nd at 3.07 Å
Fe ×8 at 0.8956 0.8274 0.8716; neighbours 1 B at 2.11 Å, 9 Fe at 2.44–3.12 Å, 1 Cr at 2.50 Å, 2 Nd at 3.06 Å
Fe ×8 at 0.6723 0.1046 0.6283; neighbours 1 B at 2.11 Å, 9 Fe at 2.44–3.12 Å, 1 Cr at 2.49 Å, 2 Nd at 3.05–3.07 Å
Fe ×8 at 0.1042 0.1735 0.1286; neighbours 1 B at 2.10 Å, 8 Fe at 2.42–3.12 Å, 2 Cr at 2.51–2.75 Å, 2 Nd at 3.05–3.09 Å
Fe ×4 at 0.2500 0.7500 0.4996; neighbours 8 Fe at 2.48–2.57 Å, 4 Nd at 3.10–3.37 Å
Fe ×4 at 0.7500 0.7500 0.0004; neighbours 8 Fe at 2.48–2.57 Å, 4 Nd at 3.10–3.36 Å
Fe ×4 at 0.0000 0.3189 0.2545; neighbours 11 Fe at 2.61–2.76 Å, 1 Cr at 2.71 Å, 2 Nd at 3.05–3.13 Å
Fe ×4 at 0.8181 0.0000 0.7541; neighbours 11 Fe at 2.62–2.75 Å, 1 Cr at 2.71 Å, 2 Nd at 3.04–3.10 Å
Fe ×4 at 0.0000 0.6817 0.7459; neighbours 11 Fe at 2.62–2.76 Å, 1 Cr at 2.72 Å, 2 Nd at 3.05–3.13 Å
B ×4 at 0.3742 0.0000 0.4997; neighbours 4 Fe at 2.10 Å, 2 Cr at 2.13 Å, 3 Nd at 2.87–3.26 Å
B ×4 at 0.0000 0.8738 0.0003; neighbours 4 Fe at 2.10 Å, 2 Cr at 2.11–2.15 Å, 3 Nd at 2.86–3.25 Å
Volume 464.4 Å³ per formula unit, formation energy 6 kcal/mol

GdCr3B4O12
Space group R32 (No. 155), 60 atoms in the conventional cell
Cell: a = 9.462 Å, c = 7.456 Å
Gd ×3 at 0.0000 0.0000 0.5000; neighbours 12 O at 2.35–3.12 Å
Cr ×9 at 0.5556 0.5556 0.5000; neighbours 6 O at 1.95–1.99 Å
B ×3 at 0.0000 0.0000 0.0000; neighbours 3 O at 1.38 Å
B ×9 at 0.7762 0.1095 0.6667; neighbours 3 O at 1.36–1.38 Å
O ×9 at 0.5212 0.1879 0.3333; neighbours 1 B at 1.38 Å, 2 Cr at 1.98 Å
O ×9 at 0.9221 0.2555 0.6667; neighbours 1 B at 1.38 Å, 2 Cr at 1.99 Å, 2 Gd at 3.12 Å
O ×18 at 0.7847 0.9703 0.6829; neighbours 1 B at 1.36 Å, 1 Cr at 1.95 Å, 1 Gd at 2.35 Å
Volume 192.7 Å³ per formula unit, formation energy -1275 kcal/mol

CrH3B3O9
Space group Pbcn (No. 60), 128 atoms in the conventional cell
Cell: a = 11.842 Å, b = 9.301 Å, c = 14.480 Å
Cr ×8 at 0.2249 0.3282 0.6797; neighbours 4 O at 1.56–1.69 Å
B ×8 at 0.1497 0.9585 0.4377; neighbours 3 O at 1.34–1.40 Å
B ×8 at 0.1455 0.5500 0.9372; neighbours 3 O at 1.34–1.39 Å
B ×8 at 0.2552 0.9236 0.0621; neighbours 4 O at 1.43–1.53 Å
H ×8 at 0.9847 0.0699 0.9291; neighbours 1 O at 0.97 Å
H ×8 at 0.0172 0.5755 0.5742; neighbours 1 O at 0.97 Å
H ×8 at 0.2344 0.2952 0.3230; neighbours 1 O at 1.01 Å
O ×8 at 0.0531 0.4007 0.3946; neighbours 1 H at 0.97 Å, 1 B at 1.34 Å
O ×8 at 0.0555 0.0930 0.8988; neighbours 1 H at 0.97 Å, 1 B at 1.34 Å
O ×8 at 0.0951 0.3028 0.6913; neighbours 1 Cr at 1.56 Å
O ×8 at 0.1529 0.9511 0.0124; neighbours 2 B at 1.37–1.43 Å
O ×8 at 0.1440 0.5307 0.5160; neighbours 2 B at 1.37–1.43 Å
O ×8 at 0.2078 0.7811 0.7780; neighbours 1 H at 1.01 Å, 1 Cr at 1.69 Å
O ×8 at 0.2459 0.0002 0.6551; neighbours 1 B at 1.53 Å, 1 Cr at 1.68 Å
O ×8 at 0.2687 0.2291 0.5884; neighbours 1 B at 1.48 Å, 1 Cr at 1.69 Å
O ×8 at 0.2489 0.4138 0.3978; neighbours 2 B at 1.39 Å
Volume 199.4 Å³ per formula unit, formation energy -701 kcal/mol

HoCrB4
Space group Pbam (No. 55), 24 atoms in the conventional cell
Cell: a = 5.901 Å, b = 11.408 Å, c = 3.423 Å
Ho ×4 at 0.1246 0.8492 0.0000; neighbours 14 B at 2.59–2.73 Å, 4 Cr at 3.03–3.07 Å, 5 Ho at 3.42–3.74 Å
Cr ×4 at 0.1233 0.5805 0.0000; neighbours 10 B at 2.24–2.31 Å, 3 Cr at 2.34–3.42 Å, 4 Ho at 3.03–3.07 Å
B ×4 at 0.2820 0.6844 0.5000; neighbours 3 B at 1.80 Å, 2 Cr at 2.28 Å, 4 Ho at 2.68–2.71 Å
B ×4 at 0.3633 0.5324 0.5000; neighbours 3 B at 1.73–1.80 Å, 2 Cr at 2.29 Å, 4 Ho at 2.67–2.70 Å
B ×4 at 0.3861 0.9529 0.5000; neighbours 3 B at 1.72–1.74 Å, 4 Cr at 2.24 Å, 2 Ho at 2.59 Å
B ×4 at 0.4751 0.8080 0.5000; neighbours 3 B at 1.74–1.81 Å, 2 Cr at 2.31 Å, 4 Ho at 2.63–2.73 Å
Volume 57.6 Å³ per formula unit, formation energy -98 kcal/mol

Cr3B7IO13
Space group F-43c (No. 219), 192 atoms in the conventional cell
Cell: a = 12.132 Å
Cr ×24 at 0.0000 0.7500 0.2500; neighbours 4 O at 2.07 Å, 2 I at 3.03 Å
B ×24 at 0.2500 0.0000 0.0000; neighbours 4 O at 1.47 Å
B ×32 at 0.9206 0.5794 0.4206; neighbours 4 O at 1.43–1.67 Å
I ×8 at 0.2500 0.7500 0.7500; neighbours 6 Cr at 3.03 Å
O ×96 at 0.9038 0.9812 0.1795; neighbours 2 B at 1.43–1.47 Å, 1 Cr at 2.07 Å
O ×8 at 0.0000 0.5000 0.5000; neighbours 4 B at 1.67 Å
Volume 223.2 Å³ per formula unit, formation energy -1377 kcal/mol

Cr2IrB2
Space group Cmcm (No. 63), 40 atoms in the conventional cell
Cell: a = 2.949 Å, b = 9.946 Å, c = 13.297 Å
Cr ×8 at 0.0000 0.1719 0.4416; neighbours 5 B at 2.17–2.52 Å, 6 Cr at 2.64–3.08 Å, 5 Ir at 2.71–2.74 Å
Cr ×4 at 0.5000 0.4985 0.2500; neighbours 6 B at 2.21–2.54 Å, 4 Ir at 2.65 Å, 7 Cr at 2.70–3.08 Å
Cr ×4 at 0.5000 0.2297 0.7500; neighbours 8 B at 2.19 Å, 7 Cr at 2.70–2.95 Å, 2 Ir at 2.74 Å
B ×8 at 0.0000 0.1998 0.8704; neighbours 1 B at 1.78 Å, 2 Ir at 2.12 Å, 6 Cr at 2.17–2.54 Å
B ×8 at 0.0000 0.3644 0.8188; neighbours 2 B at 1.78–1.83 Å, 6 Cr at 2.19–2.23 Å, 1 Ir at 2.27 Å
Ir ×8 at 0.5000 0.0570 0.9105; neighbours 3 B at 2.12–2.27 Å, 3 Ir at 2.64–2.95 Å, 8 Cr at 2.65–2.74 Å
Volume 48.8 Å³ per formula unit, formation energy -41 kcal/mol

Cr2IrB2
Space group Pnnm (No. 58), 20 atoms in the conventional cell
Cell: a = 7.100 Å, b = 9.180 Å, c = 2.989 Å
Cr ×4 at 0.8108 0.1362 0.5000; neighbours 5 B at 2.17–2.55 Å, 6 Cr at 2.68–3.06 Å, 5 Ir at 2.69–2.72 Å
Cr ×4 at 0.5672 0.8611 0.5000; neighbours 7 B at 2.19–2.49 Å, 3 Ir at 2.67–2.70 Å, 7 Cr at 2.68–3.06 Å
B ×4 at 0.1172 0.4620 0.5000; neighbours 2 B at 1.77–1.80 Å, 6 Cr at 2.19–2.24 Å, 1 Ir at 2.27 Å
B ×4 at 0.1256 0.2691 0.5000; neighbours 1 B at 1.77 Å, 2 Ir at 2.11 Å, 6 Cr at 2.17–2.55 Å
Ir ×4 at 0.6238 0.3934 0.5000; neighbours 3 B at 2.11–2.27 Å, 3 Ir at 2.63–2.99 Å, 8 Cr at 2.67–2.72 Å
Volume 48.7 Å³ per formula unit, formation energy -41 kcal/mol

---

Crystal structures (±0.05 eV per atom)

### Mg14CrB
Space group P1 (No. 1), 16 atoms in the conventional cell
Cell: a = 5.962 Å, b = 6.540 Å, c = 9.017 Å, α = 85.84 °, β = 85.84 °, γ = 75.19 °
Mg ×1 at 0.8486 0.4676 0.4135
Mg ×1 at 0.8532 0.9464 0.3996
Mg ×1 at 0.3412 0.3986 0.9061
Mg ×1 at 0.4245 0.3201 0.3285
Mg ×1 at 0.1900 0.9147 0.8867
Mg ×1 at 0.4031 0.8260 0.3469
Mg ×1 at 0.6365 0.2106 0.6535
Mg ×1 at 0.6987 0.0133 0.0017
Mg ×1 at 0.6317 0.7262 0.7051
Mg ×1 at 0.6397 0.5746 0.0807
Mg ×1 at 0.1763 0.1216 0.5939
Mg ×1 at 0.0697 0.1858 0.1492
Mg ×1 at 0.1494 0.6213 0.6308
Mg ×1 at 0.0875 0.6673 0.1521
Cr ×1 at 0.9001 0.3566 0.8471
B ×1 at 0.9498 0.6491 0.9046
Volume 338.5 Å³ per formula unit, formation energy 2.56 eV per formula unit

### Mg6CrBO8
Space group Amm2 (No. 38), 32 atoms in the conventional cell
Cell: a = 8.123 Å, b = 6.058 Å, c = 6.117 Å
Mg ×2 at 0.5000 0.5000 0.9968
Mg ×2 at 0.0000 0.5000 0.9921
Mg ×8 at 0.2424 0.2449 0.2442
Cr ×2 at 0.5000 0.5000 0.4901
B ×2 at 0.0000 0.5000 0.4235
O ×4 at 0.1687 0.5000 0.5303
O ×4 at 0.2471 0.5000 0.9996
O ×4 at 0.5000 0.2471 0.2438
O ×4 at 0.0000 0.2985 0.2860
Volume 150.5 Å³ per formula unit, formation energy -42.33 eV per formula unit

### Cr3Mn3B8
Space group Pmm2 (No. 25), 14 atoms in the conventional cell
Cell: a = 2.939 Å, b = 2.985 Å, c = 12.946 Å
Mn ×1 at 0.0000 0.5000 0.8137
Mn ×1 at 0.5000 0.5000 0.0005
Mn ×1 at 0.0000 0.0000 0.5004
Cr ×1 at 0.0000 0.5000 0.1860
Cr ×1 at 0.5000 0.0000 0.6860
Cr ×1 at 0.5000 0.0000 0.3139
B ×1 at 0.5000 0.5000 0.4346
B ×1 at 0.0000 0.0000 0.9330
B ×1 at 0.0000 0.0000 0.0652
B ×1 at 0.5000 0.5000 0.5667
B ×1 at 0.0000 0.5000 0.3608
B ×1 at 0.5000 0.0000 0.8592
B ×1 at 0.5000 0.0000 0.1392
B ×1 at 0.0000 0.5000 0.6406
Volume 113.6 Å³ per formula unit, formation energy -4.98 eV per formula unit

### CrMoB4
Space group P6/mmm (No. 191), 6 atoms in the conventional cell
Cell: a = 2.998 Å, c = 6.362 Å
Cr ×1 at 0.0000 0.0000 0.0000
B ×4 at 0.3333 0.6667 0.7615
Mo ×1 at 0.0000 0.0000 0.5000
Volume 49.5 Å³ per formula unit, formation energy -1.85 eV per formula unit
Same arrangement of atoms: TaVB4, HfTiB4, TiNbB4, VCrB4

### Cr3Mo3B4
Space group Amm2 (No. 38), 20 atoms in the conventional cell
Cell: a = 3.004 Å, b = 8.291 Å, c = 8.276 Å
Cr ×2 at 0.0000 0.5000 0.8269
Cr ×4 at 0.0000 0.1701 0.0005
B ×2 at 0.5000 0.5000 0.6118
B ×2 at 0.5000 0.5000 0.3930
B ×4 at 0.5000 0.6148 0.9959
Mo ×4 at 0.5000 0.7460 0.7505
Mo ×2 at 0.0000 0.5000 0.1745
Volume 103.0 Å³ per formula unit, formation energy -2.84 eV per formula unit

### CrMoB2
Space group Amm2 (No. 38), 8 atoms in the conventional cell
Cell: a = 2.998 Å, b = 3.071 Å, c = 8.182 Å
Cr ×2 at 0.0000 0.0000 0.1415
B ×2 at 0.5000 0.5000 0.0644
B ×2 at 0.0000 0.0000 0.4420
Mo ×2 at 0.5000 0.5000 0.3521
Volume 37.7 Å³ per formula unit, formation energy -1.85 eV per formula unit